## Crystal structures (calculated, ±0.05 eV per atom)

CsTi6O12
Space group P1 (No. 1), 38 atoms in the conventional cell
Cell: a = 8.487 Å, b = 8.488 Å, c = 8.489 Å, α = 117.06 °, β = 105.75 °, γ = 105.83 °
Cs ×1 at 0.9998 0.7093 0.7105; neighbours 12 O at 2.92–3.46 Å
Cs ×1 at 0.9968 0.2939 0.2930; neighbours 12 O at 2.92–3.46 Å
Ti ×1 at 0.5097 0.6680 0.8490; neighbours 6 O at 1.93–2.02 Å
Ti ×1 at 0.8160 0.8130 0.3254; neighbours 6 O at 1.92–2.01 Å, 1 Ti at 2.88 Å
Ti ×1 at 0.8125 0.4873 0.9972; neighbours 6 O at 1.95–2.07 Å, 1 Ti at 2.88 Å
Ti ×1 at 0.1839 0.5120 0.0038; neighbours 6 O at 1.94–1.98 Å
Ti ×1 at 0.4916 0.6682 0.4893; neighbours 6 O at 1.93–1.99 Å
Ti ×1 at 0.4855 0.3303 0.1537; neighbours 6 O at 1.90–2.01 Å
Ti ×1 at 0.5137 0.3221 0.5099; neighbours 6 O at 1.90–2.06 Å, 1 Ti at 2.87 Å
Ti ×1 at 0.5141 0.9973 0.1884; neighbours 6 O at 1.92–2.06 Å, 1 Ti at 2.87 Å
Ti ×1 at 0.8234 0.1545 0.6701; neighbours 6 O at 1.90–2.00 Å
Ti ×1 at 0.1851 0.1831 0.6682; neighbours 6 O at 1.93–2.00 Å
Ti ×1 at 0.1795 0.8433 0.3360; neighbours 6 O at 1.93–1.98 Å
Ti ×1 at 0.4910 0.0025 0.8208; neighbours 6 O at 1.93–1.98 Å
O ×1 at 0.7018 0.6746 0.0407; neighbours 3 Ti at 1.92–2.00 Å
O ×1 at 0.9530 0.3198 0.9536; neighbours 3 Ti at 1.90–2.07 Å, 1 Cs at 2.92 Å
O ×1 at 0.9534 0.6616 0.3023; neighbours 3 Ti at 1.94–2.05 Å, 2 Cs at 3.20 Å
O ×1 at 0.3646 0.6972 0.9908; neighbours 3 Ti at 1.93–2.03 Å, 1 Cs at 3.41 Å
O ×1 at 0.6283 0.6299 0.3351; neighbours 3 Ti at 1.95–2.01 Å, 1 Cs at 3.46 Å
O ×1 at 0.6266 0.2927 0.9981; neighbours 3 Ti at 1.95–1.99 Å, 1 Cs at 3.44 Å
O ×1 at 0.0535 0.6756 0.0479; neighbours 3 Ti at 1.93–2.01 Å, 1 Cs at 2.93 Å
O ×1 at 0.2954 0.6647 0.2939; neighbours 3 Ti at 1.95–1.99 Å, 1 Cs at 3.46 Å
O ×1 at 0.2976 0.3357 0.9602; neighbours 3 Ti at 1.95–1.98 Å
O ×1 at 0.6281 0.6240 0.6733; neighbours 3 Ti at 1.93–2.03 Å, 1 Cs at 2.93 Å
O ×1 at 0.6384 0.3012 0.3453; neighbours 3 Ti at 1.95–2.04 Å, 2 Cs at 3.20 Å
O ×1 at 0.6316 0.9549 0.9994; neighbours 3 Ti at 1.93–2.06 Å, 1 Cs at 2.92 Å
O ×1 at 0.3666 0.3761 0.3210; neighbours 3 Ti at 1.92–2.06 Å, 1 Cs at 2.94 Å
O ×1 at 0.3691 0.0462 0.9929; neighbours 3 Ti at 1.90–2.06 Å, 1 Cs at 2.92 Å
O ×1 at 0.3622 0.7092 0.6531; neighbours 3 Ti at 1.96–2.02 Å, 2 Cs at 3.24 Å
O ×1 at 0.7062 0.3307 0.6973; neighbours 3 Ti at 1.90–2.02 Å, 1 Cs at 3.42 Å
O ×1 at 0.7085 0.0013 0.3728; neighbours 3 Ti at 1.92–2.00 Å, 1 Cs at 3.42 Å
O ×1 at 0.9497 0.9945 0.6252; neighbours 3 Ti at 1.92–2.01 Å, 1 Cs at 2.92 Å
O ×1 at 0.3700 0.3710 0.6645; neighbours 3 Ti at 1.93–2.01 Å, 1 Cs at 3.46 Å
O ×1 at 0.3671 0.0398 0.3387; neighbours 3 Ti at 1.90–2.00 Å
O ×1 at 0.6247 0.9608 0.6629; neighbours 3 Ti at 1.96–1.97 Å
O ×1 at 0.0537 0.3442 0.7079; neighbours 3 Ti at 1.96–2.00 Å, 2 Cs at 3.23–3.25 Å
O ×1 at 0.0530 0.0080 0.3770; neighbours 3 Ti at 1.95–2.01 Å, 1 Cs at 2.94 Å
O ×1 at 0.2941 0.0013 0.6308; neighbours 3 Ti at 1.96–1.98 Å, 1 Cs at 3.45 Å
Volume 232.4 Å³ per formula unit, formation energy -60.82 eV per formula unit

Li2MnVP2O8F2
Space group P-1 (No. 2), 16 atoms in the conventional cell
Cell: a = 5.004 Å, b = 5.520 Å, c = 7.327 Å, α = 109.76 °, β = 104.76 °, γ = 99.53 °
Li ×2 at 0.0251 0.6578 0.3005; neighbours 1 F at 1.88 Å, 3 O at 1.91–2.04 Å
Mn ×1 at 0.5000 0.5000 0.5000; neighbours 4 O at 2.10–2.15 Å, 2 F at 2.14 Å
V ×1 at 0.0000 0.0000 0.0000; neighbours 4 O at 1.80–2.01 Å, 2 F at 1.91 Å
P ×2 at 0.5752 0.9081 0.2547; neighbours 4 O at 1.51–1.58 Å
O ×2 at 0.6667 0.7026 0.3318; neighbours 1 P at 1.51 Å, 1 Li at 1.91 Å, 1 Mn at 2.15 Å
O ×2 at 0.6962 0.1915 0.4170; neighbours 1 P at 1.51 Å, 1 Li at 1.98 Å, 1 Mn at 2.10 Å
O ×2 at 0.7054 0.8871 0.0770; neighbours 1 P at 1.58 Å, 1 V at 1.80 Å
O ×2 at 0.7552 0.1628 0.8400; neighbours 1 P at 1.54 Å, 1 V at 2.01 Å, 1 Li at 2.04 Å
F ×2 at 0.8804 0.6695 0.7646; neighbours 1 Li at 1.88 Å, 1 V at 1.91 Å, 1 Mn at 2.14 Å
Volume 177.0 Å³ per formula unit, formation energy -42.67 eV per formula unit

NdRh2Sn4
Space group Pnma (No. 62), 28 atoms in the conventional cell
Cell: a = 18.297 Å, b = 4.446 Å, c = 7.088 Å
Nd ×4 at 0.3582 0.2500 0.0025; neighbours 11 Sn at 3.13–3.94 Å, 7 Rh at 3.45–3.88 Å, 2 Nd at 4.45 Å
Sn ×4 at 0.6941 0.2500 0.2769; neighbours 3 Rh at 2.68 Å, 4 Sn at 2.99–3.22 Å, 3 Nd at 3.13–3.38 Å
Sn ×4 at 0.0679 0.7500 0.9806; neighbours 4 Rh at 2.67–2.82 Å, 5 Sn at 3.07–3.35 Å, 2 Nd at 3.65–3.94 Å
Sn ×4 at 0.3178 0.7500 0.3020; neighbours 4 Rh at 2.72–2.78 Å, 5 Sn at 2.99–3.30 Å, 3 Nd at 3.16–3.52 Å
Sn ×4 at 0.5323 0.2500 0.1340; neighbours 3 Rh at 2.67–2.73 Å, 4 Sn at 3.07–3.16 Å, 3 Nd at 3.14–3.32 Å
Rh ×4 at 0.2868 0.2500 0.5173; neighbours 7 Sn at 2.67–2.78 Å, 4 Nd at 3.46–3.88 Å
Rh ×4 at 0.5348 0.2500 0.7484; neighbours 7 Sn at 2.67–2.82 Å, 3 Nd at 3.45–3.70 Å
Volume 144.2 Å³ per formula unit, formation energy -5.16 eV per formula unit

Fe3OF5
Space group Cmmm (No. 65), 36 atoms in the conventional cell
Cell: a = 6.716 Å, b = 19.773 Å, c = 3.125 Å
Fe ×2 at 0.0000 0.5000 0.0000; neighbours 6 F at 1.96–2.09 Å
Fe ×2 at 0.5000 0.5000 0.5000; neighbours 2 O at 1.98 Å, 4 F at 2.10 Å
Fe ×4 at 0.5000 0.3473 0.0000; neighbours 2 O at 1.88 Å, 4 F at 2.00–2.17 Å
Fe ×4 at 0.5000 0.1707 0.5000; neighbours 6 F at 1.99–2.09 Å
O ×4 at 0.5000 0.4000 0.5000; neighbours 3 Fe at 1.88–1.98 Å
F ×4 at 0.7919 0.0000 0.0000; neighbours 3 Fe at 1.96–2.10 Å
F ×8 at 0.2063 0.3295 0.0000; neighbours 3 Fe at 2.00–2.09 Å
F ×4 at 0.5000 0.2714 0.5000; neighbours 3 Fe at 1.99–2.17 Å
F ×4 at 0.0000 0.4297 0.5000; neighbours 3 Fe at 1.99–2.09 Å
Volume 103.7 Å³ per formula unit, formation energy -20.93 eV per formula unit

NaCa3Fe4Si8O24
Space group C2 (No. 5), 80 atoms in the conventional cell
Cell: a = 12.273 Å, b = 8.907 Å, c = 9.755 Å, β = 124.52 °
Na ×2 at 0.0000 0.6710 0.0000; neighbours 8 O at 2.34–2.81 Å
Ca ×2 at 0.0000 0.1760 0.5000; neighbours 8 O at 2.32–2.70 Å
Ca ×4 at 0.7531 0.5715 0.2534; neighbours 8 O at 2.33–2.71 Å
Fe ×2 at 0.5000 0.2855 0.5000; neighbours 6 O at 2.09–2.15 Å
Fe ×4 at 0.7475 0.9728 0.2454; neighbours 6 O at 1.99–2.20 Å
Fe ×2 at 0.5000 0.7824 0.0000; neighbours 6 O at 2.00–2.04 Å
Si ×4 at 0.7427 0.7802 0.9530; neighbours 4 O at 1.57–1.67 Å
Si ×4 at 0.4925 0.9659 0.7060; neighbours 4 O at 1.59–1.68 Å
Si ×4 at 0.7410 0.2854 0.4553; neighbours 4 O at 1.58–1.68 Å
Si ×4 at 0.9910 0.9679 0.2007; neighbours 4 O at 1.60–1.67 Å
O ×4 at 0.9512 0.9685 0.3311; neighbours 1 Si at 1.60 Å, 2 Fe at 2.14 Å, 1 Ca at 2.32 Å
O ×4 at 0.6927 0.7818 0.0750; neighbours 1 Si at 1.62 Å, 2 Fe at 2.04–2.20 Å, 1 Ca at 2.37 Å
O ×4 at 0.6242 0.8549 0.7705; neighbours 2 Si at 1.67 Å, 2 Ca at 2.54–2.70 Å
O ×4 at 0.5353 0.1241 0.6766; neighbours 1 Si at 1.59 Å, 1 Fe at 2.09 Å, 1 Ca at 2.33 Å
O ×4 at 0.4517 0.9495 0.8347; neighbours 1 Si at 1.60 Å, 2 Fe at 2.02–2.11 Å, 1 Na at 2.40 Å
O ×4 at 0.3742 0.8948 0.5229; neighbours 2 Si at 1.66–1.68 Å, 2 Ca at 2.57–2.68 Å
O ×4 at 0.2852 0.6275 0.4284; neighbours 1 Si at 1.58 Å, 1 Fe at 2.09 Å, 1 Ca at 2.35 Å
O ×4 at 0.7009 0.2900 0.5857; neighbours 1 Si at 1.60 Å, 2 Fe at 2.11–2.14 Å, 1 Ca at 2.36 Å
O ×4 at 0.7147 0.1222 0.0740; neighbours 1 Si at 1.57 Å, 1 Fe at 1.99 Å, 1 Na at 2.34 Å
O ×4 at 0.1265 0.8640 0.2762; neighbours 2 Si at 1.65 Å, 1 Ca at 2.50 Å, 1 Na at 2.81 Å
O ×4 at 0.6299 0.3962 0.9784; neighbours 2 Si at 1.65–1.67 Å, 1 Na at 2.64 Å, 1 Ca at 2.71 Å
O ×4 at 0.5354 0.6253 0.1666; neighbours 1 Si at 1.61 Å, 1 Fe at 2.00 Å, 1 Ca at 2.35 Å
Volume 439.3 Å³ per formula unit, formation energy -116.22 eV per formula unit

CsKH6TeSO10
Space group P2_1/c (No. 14), 80 atoms in the conventional cell
Cell: a = 12.517 Å, b = 6.492 Å, c = 15.028 Å, β = 126.43 °
Cs ×4 at 0.4984 0.7211 0.3643; neighbours 14 O at 3.02–4.04 Å
K ×4 at 0.0341 0.7068 0.1502; neighbours 9 O at 2.67–3.37 Å
Te ×4 at 0.7901 0.2419 0.5179; neighbours 6 O at 1.91 Å
H ×4 at 0.5527 0.2347 0.4326; neighbours 1 O at 0.99 Å
H ×4 at 0.0246 0.1990 0.0883; neighbours 1 O at 0.98 Å
H ×4 at 0.2496 0.0180 0.6162; neighbours 1 O at 0.98 Å
H ×4 at 0.7944 0.5658 0.6075; neighbours 1 O at 0.98 Å
H ×4 at 0.1863 0.4828 0.8560; neighbours 1 O at 0.99 Å
H ×4 at 0.2472 0.9613 0.1329; neighbours 1 O at 0.99 Å
S ×4 at 0.7218 0.7546 0.7283; neighbours 4 O at 1.47–1.49 Å
O ×4 at 0.7220 0.7323 0.1300; neighbours 1 S at 1.48 Å, 1 Cs at 3.26 Å
O ×4 at 0.5889 0.6969 0.1972; neighbours 1 S at 1.47 Å, 3 Cs at 3.22–3.53 Å
O ×4 at 0.8735 0.4061 0.1538; neighbours 1 H at 0.99 Å, 1 Te at 1.91 Å, 2 K at 2.76–2.83 Å
O ×4 at 0.1418 0.5101 0.3981; neighbours 1 H at 0.98 Å, 1 Te at 1.91 Å, 2 K at 2.71–3.37 Å, 1 Cs at 4.02 Å
O ×4 at 0.3684 0.7580 0.9907; neighbours 1 H at 0.99 Å, 1 Te at 1.91 Å, 3 Cs at 3.15–3.92 Å
O ×4 at 0.6954 0.3817 0.3792; neighbours 1 H at 0.99 Å, 1 Te at 1.91 Å, 2 Cs at 3.13–3.21 Å
O ×4 at 0.2394 0.4551 0.2253; neighbours 1 S at 1.47 Å, 1 K at 2.67 Å, 1 Cs at 3.13 Å
O ×4 at 0.0529 0.7309 0.9758; neighbours 1 H at 0.98 Å, 1 Te at 1.91 Å, 2 K at 2.77–3.22 Å
O ×4 at 0.7393 0.9823 0.4434; neighbours 1 H at 0.98 Å, 1 Te at 1.91 Å, 2 Cs at 3.02–4.04 Å, 1 K at 3.34 Å
O ×4 at 0.1810 0.4057 0.6878; neighbours 1 S at 1.49 Å, 1 K at 2.97 Å, 1 Cs at 4.02 Å
Volume 245.6 Å³ per formula unit, formation energy -29.50 eV per formula unit